Mixtures of solids and their lowest-energy products at 0 K (calculated, from a machine-learned potential)

CaBr2 + La: no products of lower energy found
Sm2S3 + Y2S3: no products of lower energy found
PdI2 + BI3: no products of lower energy found
9 CoS + Pb → Co9S8 + PbS   −2.15 ± 0.6 eV